Relaxed crystal structures (calculated, ±3 kJ/mol per atom)

### NaCuP4O12
Space group Cc (No. 9), 72 atoms in the conventional cell
Cell: a = 9.363 Å, b = 12.518 Å, c = 7.978 Å, β = 96.37 °
Na ×4 at 0.3343 0.1637 0.8162
Cu ×4 at 0.4961 0.3581 0.2366
P ×4 at 0.8739 0.0772 0.3138
P ×4 at 0.5926 0.1380 0.1443
P ×4 at 0.3959 0.1520 0.3858
P ×4 at 0.1399 0.0731 0.1613
O ×4 at 0.5028 0.3732 0.7253
O ×4 at 0.6227 0.2574 0.1785
O ×4 at 0.8479 0.1423 0.4599
O ×4 at 0.7467 0.0851 0.1652
O ×4 at 0.9016 0.0407 0.8452
O ×4 at 0.3697 0.2594 0.2957
O ×4 at 0.5150 0.1074 0.9841
O ×4 at 0.5223 0.0941 0.3032
O ×4 at 0.4191 0.1478 0.5685
O ×4 at 0.1775 0.1259 0.0091
O ×4 at 0.2579 0.0833 0.3189
O ×4 at 0.1121 0.0467 0.6444
Volume 232.3 Å³ per formula unit, formation energy −3700 kJ/mol

### NaCuPrWO6
Space group P-4n2 (No. 118), 20 atoms in the conventional cell
Cell: a = 5.267 Å, c = 8.397 Å
Na ×2 at 0.0000 0.5000 0.7500
Pr ×2 at 0.5000 0.0000 0.7500
Cu ×2 at 0.0000 0.0000 0.5000
W ×2 at 0.0000 0.0000 0.0000
O ×4 at 0.0000 0.0000 0.7714
O ×8 at 0.3182 0.1886 0.5086
Volume 116.5 Å³ per formula unit, formation energy −2250 kJ/mol

### NaCu3Ru4O12
Space group Im-3 (No. 204), 40 atoms in the conventional cell
Cell: a = 7.346 Å
Na ×2 at 0.0000 0.0000 0.0000
Cu ×6 at 0.5000 0.5000 0.0000
Ru ×8 at 0.7500 0.7500 0.2500
O ×24 at 0.1891 0.6771 0.5000
Volume 198.2 Å³ per formula unit, formation energy −2006 kJ/mol

### NaCu2S2O10
Space group P1 (No. 1), 15 atoms in the conventional cell
Cell: a = 4.822 Å, b = 5.366 Å, c = 7.604 Å, α = 70.03 °, β = 77.25 °, γ = 81.85 °
Na ×1 at 0.4070 0.5736 0.5292
Cu ×1 at 0.5070 0.9962 0.9968
Cu ×1 at 0.0033 0.4973 0.0031
S ×1 at 0.9347 0.9187 0.2717
S ×1 at 0.0779 0.0721 0.7218
O ×1 at 0.8148 0.8270 0.1397
O ×1 at 0.1998 0.1657 0.8525
O ×1 at 0.8175 0.7806 0.4665
O ×1 at 0.2036 0.2024 0.5280
O ×1 at 0.8749 0.2080 0.2263
O ×1 at 0.2480 0.8500 0.2357
O ×1 at 0.1366 0.7789 0.7707
O ×1 at 0.7665 0.1399 0.7586
O ×1 at 0.4105 0.4063 0.0436
O ×1 at 0.5979 0.5833 0.9557
Volume 179.9 Å³ per formula unit, formation energy −1867 kJ/mol

### Na5CuSO2
Space group P4/mmm (No. 123), 9 atoms in the conventional cell
Cell: a = 4.501 Å, c = 8.140 Å
Na ×1 at 0.5000 0.5000 0.5000
Na ×4 at 0.5000 0.0000 0.7364
Cu ×1 at 0.5000 0.5000 0.0000
S ×1 at 0.0000 0.0000 0.5000
O ×2 at 0.5000 0.5000 0.2207
Volume 164.9 Å³ per formula unit, formation energy −1150 kJ/mol

### Na2Cu5TeS3O19
Space group P2_1/m (No. 11), 60 atoms in the conventional cell
Cell: a = 7.233 Å, b = 11.588 Å, c = 9.174 Å, β = 111.94 °
Na ×2 at 0.9793 0.2500 0.0408
Na ×2 at 0.0000 0.5000 0.5000
Cu ×4 at 0.4487 0.3769 0.2153
Cu ×4 at 0.5074 0.3674 0.7831
Cu ×2 at 0.5000 0.5000 0.5000
Te ×2 at 0.7844 0.2500 0.5851
S ×4 at 0.8122 0.5299 0.1128
S ×2 at 0.1665 0.2500 0.4339
O ×2 at 0.6568 0.2500 0.7420
O ×2 at 0.5632 0.2500 0.1649
O ×4 at 0.6226 0.4837 0.7100
O ×4 at 0.6342 0.3721 0.4557
O ×2 at 0.4117 0.2500 0.8598
O ×4 at 0.7758 0.6215 0.9935
O ×4 at 0.8282 0.4180 0.0500
O ×4 at 0.6282 0.5196 0.1570
O ×2 at 0.2103 0.2500 0.2900
O ×4 at 0.9798 0.5620 0.2540
O ×4 at 0.2495 0.3553 0.5262
O ×2 at 0.9463 0.2500 0.3938
Volume 356.6 Å³ per formula unit, formation energy −3442 kJ/mol

### NaCu2Se2O10
Space group Cm (No. 8), 30 atoms in the conventional cell
Cell: a = 9.114 Å, b = 6.036 Å, c = 7.884 Å, β = 120.52 °
Na ×2 at 1.0000 0.0000 0.0008
Cu ×4 at 0.7498 0.7474 0.5005
Se ×2 at 0.0797 0.5000 0.7981
Se ×2 at 0.4209 0.0000 0.2022
O ×2 at 0.7899 0.5000 0.9698
O ×2 at 0.7082 0.0000 0.0311
O ×2 at 0.6801 0.0000 0.6765
O ×2 at 0.8233 0.5000 0.3271
O ×4 at 0.9560 0.7260 0.7384
O ×4 at 0.5446 0.7742 0.2599
O ×2 at 0.8273 0.0000 0.4455
O ×2 at 0.6703 0.5000 0.5514
Volume 186.8 Å³ per formula unit, formation energy −1034 kJ/mol

### Na2CuSi4O10
Space group P-1 (No. 2), 34 atoms in the conventional cell
Cell: a = 6.911 Å, b = 7.584 Å, c = 9.709 Å, α = 105.68 °, β = 98.55 °, γ = 115.25 °
Na ×2 at 0.6842 0.7756 0.0228
Na ×2 at 0.3153 0.8552 0.5789
Cu ×2 at 0.8150 0.8618 0.5731
Si ×2 at 0.2264 0.8552 0.1463
Si ×2 at 0.4354 0.6283 0.2483
Si ×2 at 0.8558 0.6084 0.2635
Si ×2 at 0.0457 0.7517 0.8087
O ×2 at 0.1841 0.8884 0.9876
O ×2 at 0.6096 0.2504 0.8591
O ×2 at 0.0688 0.9164 0.7328
O ×2 at 0.0141 0.3228 0.8553
O ×2 at 0.5342 0.7749 0.4194
O ×2 at 0.3343 0.0675 0.2848
O ×2 at 0.9627 0.7818 0.4275
O ×2 at 0.6013 0.5518 0.1801
O ×2 at 0.1564 0.6115 0.7373
O ×2 at 0.7916 0.5943 0.7993
Volume 211.1 Å³ per formula unit, formation energy −4497 kJ/mol


Relaxed crystal structures (±0.05 eV per atom)

Na2Cu2Si4O11
Space group P-1 (No. 2), 19 atoms in the conventional cell
Cell: a = 5.179 Å, b = 6.291 Å, c = 8.218 Å, α = 96.99 °, β = 97.48 °, γ = 100.61 °
Na ×2; neighbours 5 O at 2.28–2.68 Å
Cu ×2; neighbours 5 O at 1.91–2.31 Å
Si ×2; neighbours 4 O at 1.58–1.65 Å
Si ×2; neighbours 4 O at 1.59–1.64 Å
O ×2; neighbours 2 Si at 1.64 Å, 1 Na at 2.40 Å
O ×2; neighbours 1 Si at 1.63 Å, 2 Cu at 1.96 Å, 1 Na at 2.36 Å
O ×2; neighbours 1 Si at 1.59 Å, 2 Cu at 1.95–2.31 Å, 1 Na at 2.30 Å
O ×2; neighbours 2 Si at 1.63–1.65 Å, 1 Na at 2.68 Å
O ×2; neighbours 1 Si at 1.58 Å, 1 Cu at 1.91 Å, 1 Na at 2.28 Å
O ×1; neighbours 2 Si at 1.60 Å
Volume 258.0 Å³ per formula unit, formation energy -48.01 eV per formula unit

---

Na4CuTe2O29
Space group P1 (No. 1), 36 atoms in the conventional cell
Cell: a = 4.864 Å, b = 9.850 Å, c = 13.113 Å, α = 82.21 °, β = 86.17 °, γ = 82.76 °
Na ×1; neighbours 7 O at 2.32–2.57 Å
Na ×1; neighbours 8 O at 2.25–3.01 Å
Na ×1; neighbours 7 O at 2.27–2.93 Å
Na ×1; neighbours 8 O at 2.28–3.02 Å
Cu ×1; neighbours 5 O at 1.83–2.40 Å
Te ×1; neighbours 3 O at 1.79–1.95 Å
Te ×1; neighbours 3 O at 1.80–2.23 Å
O ×1; neighbours 1 O at 1.31 Å, 1 Cu at 1.86 Å, 1 Na at 2.32 Å
O ×1; neighbours 1 O at 1.38 Å, 1 Cu at 1.83 Å, 3 Na at 2.26–3.01 Å
O ×1; neighbours 1 O at 1.50 Å, 1 Te at 1.95 Å, 1 Cu at 2.40 Å, 2 Na at 2.60–2.95 Å
O ×1; neighbours 1 O at 1.32 Å, 1 Te at 2.23 Å, 1 Na at 2.57 Å
O ×1; neighbours 1 O at 1.21 Å
O ×1; neighbours 1 O at 1.20 Å, 1 Na at 2.52 Å
O ×1; neighbours 1 O at 1.21 Å
O ×1; neighbours 1 O at 1.34 Å, 2 Na at 2.43–2.52 Å
O ×1; neighbours 1 Cu at 1.85 Å, 1 Te at 1.89 Å, 1 Na at 2.35 Å
O ×1; neighbours 1 Te at 1.81 Å, 1 Na at 2.25 Å
O ×1; neighbours 1 Te at 1.79 Å, 1 Na at 2.28 Å
O ×1; neighbours 1 Te at 1.80 Å, 1 Na at 2.27 Å
O ×1; neighbours 1 O at 1.20 Å
O ×1; neighbours 1 O at 1.21 Å, 1 Na at 2.84 Å
O ×1; neighbours 1 O at 1.32 Å, 2 Na at 2.38–2.61 Å
O ×1; neighbours 1 O at 1.50 Å, 3 Na at 2.29–2.68 Å
O ×1; neighbours 1 O at 1.38 Å, 1 Cu at 1.83 Å, 1 Na at 2.27 Å
O ×1; neighbours 1 O at 1.31 Å, 2 Na at 2.38–2.48 Å
O ×1; neighbours 1 O at 1.21 Å
O ×1; neighbours 1 O at 1.20 Å
O ×1; neighbours 2 O at 1.34 Å, 2 Na at 2.93–3.02 Å
O ×1; neighbours 1 O at 1.21 Å, 1 Na at 2.94 Å
O ×1; neighbours 1 O at 1.21 Å
O ×1; neighbours 1 O at 1.21 Å, 1 Na at 2.77 Å
O ×1; neighbours 1 O at 1.21 Å
O ×1; neighbours 1 O at 1.21 Å
O ×1; neighbours 1 O at 1.35 Å, 2 Na at 2.36–2.38 Å
O ×1; neighbours 1 O at 1.20 Å, 1 Na at 2.79 Å
O ×1; neighbours 1 O at 1.21 Å
Volume 616.7 Å³ per formula unit, formation energy -15.63 eV per formula unit

---

NaTl3Cu4Te2O12
Space group C2/m (No. 12), 44 atoms in the conventional cell
Cell: a = 12.875 Å, b = 9.302 Å, c = 5.207 Å, β = 104.42 °
Na ×2; neighbours 6 O at 2.35–2.46 Å
Tl ×4; neighbours 6 O at 2.58–2.98 Å
Tl ×2; neighbours 6 O at 2.73–3.04 Å
Cu ×8; neighbours 4 O at 1.96–2.00 Å
Te ×4; neighbours 6 O at 1.88–1.97 Å
O ×8; neighbours 1 Te at 1.93 Å, 1 Cu at 1.96 Å, 1 Na at 2.46 Å, 1 Tl at 2.58 Å
O ×8; neighbours 1 Te at 1.95 Å, 2 Cu at 1.97–2.00 Å, 2 Tl at 2.98–3.04 Å
O ×4; neighbours 2 Cu at 1.97 Å, 1 Te at 1.97 Å, 1 Tl at 2.73 Å
O ×4; neighbours 1 Te at 1.88 Å, 1 Na at 2.35 Å, 2 Tl at 2.83 Å
Volume 302.0 Å³ per formula unit, formation energy -23.01 eV per formula unit

---

NaCu3Ti4O12
Space group Immm (No. 71), 40 atoms in the conventional cell
Cell: a = 7.271 Å, b = 7.288 Å, c = 7.447 Å
Na ×2; neighbours 12 O at 2.57–2.66 Å
Ti ×8; neighbours 6 O at 1.93–2.00 Å
Cu ×2; neighbours 4 O at 1.85 Å
Cu ×2; neighbours 4 O at 1.95 Å
Cu ×2; neighbours 4 O at 1.95 Å
O ×8; neighbours 2 Ti at 1.93 Å, 1 Cu at 1.95 Å, 1 Na at 2.57 Å
O ×8; neighbours 1 Cu at 1.85 Å, 2 Ti at 2.00 Å, 1 Na at 2.63 Å
O ×8; neighbours 2 Ti at 1.94 Å, 1 Cu at 1.95 Å, 1 Na at 2.66 Å
Volume 197.3 Å³ per formula unit, formation energy -47.39 eV per formula unit

---

Na2CuP
Space group Cmcm (No. 63), 16 atoms in the conventional cell
Cell: a = 8.589 Å, b = 6.944 Å, c = 5.209 Å
Na ×8; neighbours 4 P at 2.93–3.07 Å, 7 Na at 2.97–3.71 Å, 4 Cu at 3.18–3.25 Å
Cu ×4; neighbours 2 P at 2.24 Å, 2 Cu at 2.60 Å, 8 Na at 3.18–3.25 Å
P ×4; neighbours 2 Cu at 2.24 Å, 8 Na at 2.93–3.07 Å
Volume 77.7 Å³ per formula unit, formation energy -1.76 eV per formula unit

---

Na2Cu4S3
Space group C2/m (No. 12), 36 atoms in the conventional cell
Cell: a = 15.697 Å, b = 3.846 Å, c = 10.252 Å, β = 107.98 °
Na ×4; neighbours 6 S at 2.76–3.01 Å
Na ×4; neighbours 6 S at 2.91–3.05 Å
Cu ×4; neighbours 4 S at 2.27–2.85 Å
Cu ×4; neighbours 3 S at 2.31–2.32 Å
Cu ×4; neighbours 3 S at 2.24–2.35 Å
Cu ×4; neighbours 3 S at 2.29–2.40 Å
S ×4; neighbours 4 Cu at 2.24–2.85 Å, 4 Na at 2.76–2.96 Å
S ×4; neighbours 6 Cu at 2.31–2.46 Å, 3 Na at 2.97–3.05 Å
S ×4; neighbours 3 Cu at 2.29–2.32 Å, 5 Na at 2.91–3.01 Å
Volume 147.2 Å³ per formula unit, formation energy -6.03 eV per formula unit

---

Na7Cu12S10
Space group P2/m (No. 10), 58 atoms in the conventional cell
Cell: a = 15.952 Å, b = 3.801 Å, c = 16.045 Å, β = 91.41 °
Na ×1; neighbours 6 S at 2.89–2.98 Å
Na ×2; neighbours 6 S at 2.78–3.02 Å
Na ×2; neighbours 6 S at 2.85–3.05 Å
Na ×2; neighbours 6 S at 2.86–3.04 Å
Na ×1; neighbours 6 S at 2.91 Å
Na ×2; neighbours 6 S at 2.82–3.11 Å
Na ×2; neighbours 6 S at 2.75–3.06 Å
Na ×2; neighbours 6 S at 2.78–3.00 Å
Cu ×2; neighbours 4 S at 2.27–2.88 Å
Cu ×2; neighbours 3 S at 2.23–2.32 Å
Cu ×2; neighbours 3 S at 2.28–2.38 Å
Cu ×2; neighbours 3 S at 2.32–2.35 Å
Cu ×2; neighbours 3 S at 2.28–2.31 Å
Cu ×2; neighbours 3 S at 2.26–2.32 Å
Cu ×2; neighbours 3 S at 2.30 Å
Cu ×2; neighbours 3 S at 2.29–2.38 Å
Cu ×2; neighbours 3 S at 2.22–2.35 Å
Cu ×2; neighbours 4 S at 2.25–2.78 Å
Cu ×2; neighbours 3 S at 2.28 Å
Cu ×2; neighbours 3 S at 2.32 Å
S ×2; neighbours 6 Cu at 2.32–2.45 Å, 3 Na at 3.04 Å
S ×2; neighbours 4 Cu at 2.23–2.88 Å, 4 Na at 2.78–2.97 Å
S ×2; neighbours 3 Cu at 2.28–2.32 Å, 5 Na at 2.92–2.98 Å
S ×2; neighbours 3 Cu at 2.31 Å, 5 Na at 2.85–3.11 Å
S ×2; neighbours 3 Cu at 2.26–2.28 Å, 4 Na at 2.78–2.89 Å
S ×2; neighbours 6 Cu at 2.30–2.47 Å, 3 Na at 2.99–3.05 Å
S ×2; neighbours 3 Cu at 2.29–2.31 Å, 5 Na at 2.93–3.00 Å
S ×2; neighbours 4 Cu at 2.22–2.78 Å, 4 Na at 2.82–2.97 Å
S ×2; neighbours 3 Cu at 2.25–2.28 Å, 4 Na at 2.75–2.99 Å
S ×2; neighbours 3 Cu at 2.29–2.32 Å, 5 Na at 2.91–3.02 Å
Volume 486.2 Å³ per formula unit, formation energy -20.54 eV per formula unit

---

NaCu4S4
Space group P-3m1 (No. 164), 9 atoms in the conventional cell
Cell: a = 3.808 Å, c = 11.972 Å
Na ×1; neighbours 6 S at 2.89 Å
Cu ×2; neighbours 4 S at 2.32–2.34 Å
Cu ×2; neighbours 3 S at 2.23 Å
S ×2; neighbours 1 S at 2.08 Å, 3 Cu at 2.32 Å
S ×2; neighbours 4 Cu at 2.23–2.34 Å, 3 Na at 2.89 Å
Volume 150.4 Å³ per formula unit, formation energy -4.38 eV per formula unit